## Relaxed crystal structure (computed, ±0.03 eV per atom)

RbTmI3
Space group Pnma (No. 62), 20 atoms in the conventional cell
Cell: a = 10.299 Å, b = 4.649 Å, c = 17.014 Å
Rb ×4 at 0.9299 0.7500 0.6764; neighbours 9 I at 3.73–4.35 Å
Tm ×4 at 0.6677 0.7500 0.4436; neighbours 6 I at 3.05–3.17 Å
I ×4 at 0.5233 0.7500 0.6077; neighbours 3 Tm at 3.16 Å, 2 Rb at 3.80–4.35 Å
I ×4 at 0.6612 0.7500 0.0110; neighbours 2 Tm at 3.13 Å, 3 Rb at 3.77–3.98 Å
I ×4 at 0.7957 0.7500 0.2817; neighbours 1 Tm at 3.05 Å, 4 Rb at 3.73 Å
Volume 203.7 Å³ per formula unit, formation energy -8.38 eV per formula unit